Crystal structure (computed, from a machine-learned potential, ±0.07 eV/atom)

### Be13Pa
Space group Fm-3c (No. 226), 112 atoms in the conventional cell
Cell: a = 10.173 Å
Pa ×8 at 0.2500 0.7500 0.7500
Be ×8 at 0.5000 0.0000 0.0000
Be ×96 at 0.8848 0.0000 0.6758
Volume 131.6 Å³ per formula unit, formation energy -0.169 eV/atom
Same arrangement of atoms: EuZn13, SrZn13, RbCd13, Be13Sc

---

Crystal structures (±1.2 kcal/mol per atom)

Be2TiPt
Space group Fm-3m (No. 225), 16 atoms in the conventional cell
Cell: a = 5.693 Å
Ti ×4 at 0.5000 0.0000 0.5000
Be ×8 at 0.7500 0.7500 0.2500
Pt ×4 at 0.5000 0.0000 0.0000
Volume 46.1 Å³ per formula unit, formation energy -53 kcal/mol

---

Be2PtZn
Space group Fm-3m (No. 225), 16 atoms in the conventional cell
Cell: a = 5.620 Å
Be ×8 at 0.2500 0.7500 0.7500
Zn ×4 at 0.5000 0.0000 0.0000
Pt ×4 at 0.5000 0.0000 0.5000
Volume 44.4 Å³ per formula unit, formation energy -36 kcal/mol

---

Be2Re
Space group P6_3/mmc (No. 194), 12 atoms in the conventional cell
Cell: a = 4.352 Å, c = 7.102 Å
Be ×2 at 0.0000 0.0000 0.0000
Be ×6 at 0.8309 0.6618 0.2500
Re ×4 at 0.3333 0.6667 0.0616
Volume 29.1 Å³ per formula unit, formation energy -24 kcal/mol

---

Be3Rh
Space group I4/mmm (No. 139), 8 atoms in the conventional cell
Cell: a = 3.218 Å, c = 7.266 Å
Be ×4 at 0.5000 0.0000 0.7500
Be ×2 at 0.5000 0.5000 0.0000
Rh ×2 at 0.5000 0.5000 0.5000
Volume 37.6 Å³ per formula unit, formation energy -40 kcal/mol

---

BeRh
Space group Pm-3m (No. 221), 2 atoms in the conventional cell
Cell: a = 2.755 Å
Be ×1 at 0.0000 0.0000 0.0000
Rh ×1 at 0.5000 0.5000 0.5000
Volume 20.9 Å³ per formula unit, formation energy -28 kcal/mol

---

BeTaRh2
Space group Pmm2 (No. 25), 4 atoms in the conventional cell
Cell: a = 2.805 Å, b = 3.691 Å, c = 5.262 Å
Ta ×1 at 0.0000 0.0000 0.2521
Be ×1 at 0.5000 0.5000 0.9569
Rh ×1 at 0.0000 0.0000 0.8007
Rh ×1 at 0.5000 0.5000 0.4903
Volume 54.5 Å³ per formula unit, formation energy -35 kcal/mol